# Crystal structure (calculated, ±5 kJ/mol per atom)

### CoNiSi4
Space group R-3m (No. 166), 18 atoms in the conventional cell
Cell: a = 3.785 Å, c = 18.567 Å
Co ×3 at 0.3333 0.6667 0.6667; neighbours 8 Si at 2.29–2.31 Å
Si ×6 at 0.0000 0.0000 0.3732; neighbours 3 Co at 2.31 Å, 1 Ni at 2.35 Å, 3 Si at 2.64 Å
Si ×6 at 0.3333 0.6667 0.5436; neighbours 1 Co at 2.29 Å, 3 Ni at 2.33 Å
Ni ×3 at 0.0000 0.0000 0.5000; neighbours 8 Si at 2.33–2.35 Å
Volume 76.8 Å³ per formula unit, formation energy -223 kJ/mol